# Polymorphs of Fe2O2F5 (calculated, ±6 kJ/mol)

A) Imma, 117.3 Å³ per formula unit, energy above the lowest 235.1 kJ/mol
   Fe: 2 O at 1.63 Å, 4 F at 1.88 Å
   Fe: 6 F at 1.92 Å
   O: 1 Fe at 1.63 Å
   F: 2 Fe at 1.88–1.93 Å
   F: 2 Fe at 1.92 Å
B) Imma, 106.0 Å³ per formula unit, energy above the lowest 0.0 kJ/mol
   Fe: 4 F at 1.93 Å, 2 O at 2.07 Å
   Fe: 6 F at 1.93–1.97 Å
   O: 1 O at 1.28 Å, 1 Fe at 2.07 Å
   F: 2 Fe at 1.93 Å
   F: 2 Fe at 1.97 Å

---

# Polymorphs of MgFe3OF7 (±8 kJ/mol)

1) Cm, 128.8 Å³ per formula unit, energy above the lowest 54.4 kJ/mol; a = 6.733 Å, b = 7.397 Å, c = 5.194 Å, β = 95.2 °
   Mg: 5 F at 1.92–2.01 Å, 1 O at 2.09 Å
   Fe: 1 O at 1.90–1.99 Å, 6 F at 1.94–2.34 Å
   O: 3 Fe at 1.90–1.99 Å, 1 Mg at 2.09 Å
   F: 0 to 1 Mg at 1.92–2.01 Å, 1 to 3 Fe at 1.94–2.34 Å
2) P1, 144.1 Å³ per formula unit, energy above the lowest 94.6 kJ/mol; a = 5.487 Å, b = 5.490 Å, c = 5.595 Å, α = 68.1 °, β = 69.7 °, γ = 73.1 °
   Mg: 4 F at 1.90–2.00 Å, 1 O at 2.00 Å
   Fe: 1 O at 1.90–2.09 Å, 5 F at 1.91–2.27 Å
   O: 3 Fe at 1.90–2.09 Å, 1 Mg at 2.00 Å
   F: 2 to 3 Fe at 1.91–2.27 Å, 0 to 1 Mg at 1.90–2.00 Å
3) P1, 135.5 Å³ per formula unit, energy above the lowest 0.0 kJ/mol; a = 4.641 Å, b = 5.200 Å, c = 5.619 Å, α = 89.4 °, β = 88.5 °, γ = 88.9 °
   Mg: 5 F at 1.94–2.06 Å, 1 O at 2.01 Å
   Fe: 0 to 1 O at 1.80–1.90 Å, 5 to 6 F at 1.96–2.15 Å
   O: 2 Fe at 1.80–1.90 Å, 1 Mg at 2.01 Å
   F: 2 to 3 Fe at 1.96–2.15 Å, 0 to 1 Mg at 1.94–2.06 Å